Crystal structures of Fe2BO4 (computed, ±7 meV/atom)

1) Pmn2_1, 67.3 Å³ per formula unit, relative energy 7 meV/atom
   Fe: 6 O at 1.93–2.17 Å
   B: 3 O at 1.36–1.39 Å
   O: 0 to 1 B at 1.36–1.39 Å, 2 to 4 Fe at 1.93–2.17 Å
2) P2_1/c, 67.8 Å³ per formula unit, relative energy 0 meV/atom
   Fe: 6 O at 1.91–2.25 Å
   B: 3 O at 1.36–1.39 Å
   O: 0 to 1 B at 1.36–1.39 Å, 2 to 4 Fe at 1.91–2.25 Å